## Relaxed crystal structure (calculated, ±3 kJ/mol per atom)

### PbLaFe2O6
Space group Pmn2_1 (No. 31), 20 atoms in the conventional cell
Cell: a = 7.721 Å, b = 5.476 Å, c = 5.516 Å
La ×2 at 0.5000 0.7369 0.0037; neighbours 12 O at 2.44–3.08 Å
Fe ×4 at 0.2497 0.2485 0.0000; neighbours 6 O at 1.95 Å
Pb ×2 at 0.5000 0.2423 0.4949; neighbours 12 O at 2.51–3.00 Å
O ×4 at 0.2211 0.5112 0.7609; neighbours 2 Fe at 1.96 Å, 2 Pb at 2.53–2.99 Å, 2 La at 2.60–2.82 Å
O ×4 at 0.7808 0.0162 0.7343; neighbours 2 Fe at 1.96 Å, 2 La at 2.51–3.04 Å, 2 Pb at 2.63–2.82 Å
O ×2 at 0.5000 0.7515 0.5614; neighbours 2 Fe at 1.96 Å, 2 La at 2.44–3.08 Å, 2 Pb at 2.71–2.81 Å
O ×2 at 0.5000 0.2554 0.9505; neighbours 2 Fe at 1.95 Å, 2 Pb at 2.51–3.00 Å, 2 La at 2.65–2.85 Å
Volume 116.6 Å³ per formula unit, formation energy -1967 kJ/mol

---

## Relaxed crystal structures (±0.07 eV/atom)

UNSe2O8
Space group P2_1/c (No. 14), 48 atoms in the conventional cell
Cell: a = 7.512 Å, b = 11.085 Å, c = 10.462 Å, β = 116.56 °
U ×4 at 0.1965 0.2829 0.8579; neighbours 7 O at 1.75–2.47 Å
Se ×4 at 0.7073 0.1138 0.5903; neighbours 3 O at 1.61–1.63 Å, 1 N at 1.88 Å
Se ×4 at 0.8538 0.4656 0.5217; neighbours 3 O at 1.60–1.64 Å, 1 Se at 2.55 Å
N ×4 at 0.7160 0.4056 0.9142; neighbours 1 Se at 1.88 Å
O ×4 at 0.5289 0.2073 0.5645; neighbours 1 Se at 1.62 Å, 1 U at 2.47 Å
O ×4 at 0.9245 0.1583 0.7056; neighbours 1 Se at 1.61 Å, 1 U at 2.39 Å
O ×4 at 0.6628 0.9792 0.6330; neighbours 1 Se at 1.63 Å, 1 U at 2.40 Å
O ×4 at 0.7412 0.5918 0.5220; neighbours 1 Se at 1.64 Å, 1 U at 2.40 Å
O ×4 at 0.9541 0.4081 0.6821; neighbours 1 Se at 1.63 Å, 1 U at 2.37 Å
O ×4 at 0.7213 0.3717 0.3998; neighbours 1 Se at 1.60 Å
O ×4 at 0.0823 0.3313 0.9640; neighbours 1 U at 1.76 Å
O ×4 at 0.3155 0.2431 0.7531; neighbours 1 U at 1.75 Å
Volume 194.8 Å³ per formula unit, formation energy -1.029 eV/atom

CsFeSiO4
Space group Pna2_1 (No. 33), 28 atoms in the conventional cell
Cell: a = 9.021 Å, b = 9.535 Å, c = 5.519 Å
Cs ×4 at 0.5015 0.7900 0.4961; neighbours 13 O at 3.02–4.01 Å
Fe ×4 at 0.3140 0.5810 0.9811; neighbours 4 O at 1.83–1.88 Å
Si ×4 at 0.1961 0.9151 0.9806; neighbours 4 O at 1.62 Å
O ×4 at 0.0170 0.9174 0.9828; neighbours 1 Si at 1.62 Å, 1 Fe at 1.83 Å, 3 Cs at 3.34–3.56 Å
O ×4 at 0.2591 0.0270 0.7825; neighbours 1 Si at 1.63 Å, 1 Fe at 1.86 Å, 3 Cs at 3.02–3.63 Å
O ×4 at 0.2595 0.9566 0.2470; neighbours 1 Si at 1.63 Å, 1 Fe at 1.88 Å, 3 Cs at 3.03–3.58 Å
O ×4 at 0.2510 0.7599 0.9020; neighbours 1 Si at 1.62 Å, 1 Fe at 1.85 Å, 4 Cs at 3.19–4.01 Å
Volume 118.7 Å³ per formula unit, formation energy -2.483 eV/atom

Tl2MoO4
Space group C2 (No. 5), 28 atoms in the conventional cell
Cell: a = 10.315 Å, b = 6.428 Å, c = 7.988 Å, β = 91.72 °
Tl ×4 at 0.1654 0.5026 0.8218; neighbours 4 O at 2.50–2.84 Å
Tl ×2 at 0.0000 0.0497 0.5000; neighbours 6 O at 2.65–3.09 Å
Tl ×2 at 0.0000 0.9991 0.0000; neighbours 6 O at 2.71–2.99 Å
Mo ×4 at 0.8389 0.5233 0.6907; neighbours 4 O at 1.77 Å
O ×4 at 0.9162 0.3149 0.8001; neighbours 1 Mo at 1.78 Å, 3 Tl at 2.71–3.09 Å
O ×4 at 0.6957 0.5957 0.7939; neighbours 1 Mo at 1.77 Å, 3 Tl at 2.64–3.06 Å
O ×4 at 0.9511 0.7314 0.6990; neighbours 1 Mo at 1.77 Å, 3 Tl at 2.65–2.99 Å
O ×4 at 0.1992 0.4430 0.5166; neighbours 1 Mo at 1.77 Å, 1 Tl at 2.50 Å
Volume 132.4 Å³ per formula unit, formation energy -1.536 eV/atom

Be2W
Space group P6_3/mmc (No. 194), 12 atoms in the conventional cell
Cell: a = 4.436 Å, c = 7.292 Å
Be ×2 at 0.0000 0.0000 0.0000; neighbours 6 Be at 2.24 Å, 6 W at 2.60 Å
Be ×6 at 0.8298 0.6597 0.2500; neighbours 6 Be at 2.17–2.26 Å, 6 W at 2.60 Å
W ×4 at 0.3333 0.6667 0.0628; neighbours 12 Be at 2.60 Å, 4 W at 2.72 Å
Volume 31.1 Å³ per formula unit, formation energy -0.281 eV/atom

Eu2BiNbO6
Space group Fm-3m (No. 225), 40 atoms in the conventional cell
Cell: a = 8.448 Å
Eu ×8 at 0.2500 0.7500 0.2500; neighbours 12 O at 2.99 Å
Nb ×4 at 0.0000 0.0000 0.0000; neighbours 6 O at 1.97 Å
Bi ×4 at 0.0000 0.0000 0.5000; neighbours 6 O at 2.26 Å
O ×24 at 0.7674 0.5000 0.5000; neighbours 1 Nb at 1.97 Å, 1 Bi at 2.26 Å, 4 Eu at 2.99 Å
Volume 150.7 Å³ per formula unit, formation energy -2.538 eV/atom

UFeAs2
Space group P4/nmm (No. 129), 8 atoms in the conventional cell, origin choice 2
Cell: a = 3.871 Å, c = 9.721 Å
U ×2 at 0.2500 0.2500 0.7670; neighbours 8 As at 2.91–2.98 Å, 4 Fe at 3.24 Å, 4 U at 3.87 Å
Fe ×2 at 0.7500 0.2500 0.5000; neighbours 4 As at 2.51 Å, 4 Fe at 2.74 Å, 4 U at 3.24 Å
As ×2 at 0.7500 0.2500 0.0000; neighbours 4 As at 2.74 Å, 4 U at 2.98 Å
As ×2 at 0.2500 0.2500 0.3360; neighbours 4 Fe at 2.51 Å, 4 U at 2.91 Å
Volume 72.8 Å³ per formula unit, formation energy -0.715 eV/atom